Relaxed crystal structures (computed, ±0.7 kcal/mol per atom)

### Cu3TaSe4
Space group P-43m (No. 215), 8 atoms in the conventional cell
Cell: a = 5.630 Å
Ta ×1 at 0.0000 0.0000 0.0000
Cu ×3 at 0.5000 0.0000 0.0000
Se ×4 at 0.2503 0.2503 0.2503
Volume 178.5 Å³ per formula unit, formation energy -114 kcal/mol

### Cu6TaVSe8
Space group P-4m2 (No. 115), 16 atoms in the conventional cell
Cell: a = 7.905 Å, c = 5.594 Å
Ta ×1 at 0.5000 0.5000 0.5000
V ×1 at 0.0000 0.0000 0.5000
Cu ×4 at 0.7522 0.2478 0.5000
Cu ×1 at 0.5000 0.5000 0.0000
Cu ×1 at 0.0000 0.0000 0.0000
Se ×4 at 0.0000 0.7573 0.2561
Se ×4 at 0.5000 0.2473 0.2485
Volume 349.6 Å³ per formula unit, formation energy -217 kcal/mol

### CuTb3Se6
Space group P2_1/c (No. 14), 40 atoms in the conventional cell
Cell: a = 7.042 Å, b = 7.702 Å, c = 16.763 Å, β = 90.42 °
Tb ×4 at 0.7383 0.9454 0.7506
Tb ×4 at 0.7593 0.5580 0.5872
Tb ×4 at 0.2304 0.4421 0.0909
Cu ×4 at 0.6036 0.2081 0.5259
Se ×4 at 0.6110 0.9093 0.5832
Se ×4 at 0.3815 0.0924 0.0815
Se ×4 at 0.6207 0.5991 0.7487
Se ×4 at 0.9257 0.2542 0.6766
Se ×4 at 0.0720 0.7482 0.1749
Se ×4 at 0.9346 0.2511 0.4993
Volume 227.3 Å³ per formula unit, formation energy -391 kcal/mol